# Relaxed crystal structure (computed, machine-learned potential, ±0.04 eV per atom)

### Cs3UF6
Space group I4/mmm (No. 139), 20 atoms in the conventional cell
Cell: a = 7.304 Å, c = 10.195 Å
Cs ×4 at 0.0000 0.5000 0.2500; neighbours 8 F at 2.90–3.66 Å
Cs ×2 at 0.0000 0.0000 0.5000; neighbours 10 F at 2.76–3.90 Å
U ×2 at 0.0000 0.0000 0.0000; neighbours 6 F at 2.28–2.34 Å
F ×8 at 0.8115 0.5000 0.5000; neighbours 1 U at 2.28 Å, 4 Cs at 2.90–3.90 Å
F ×4 at 0.5000 0.5000 0.7293; neighbours 1 U at 2.34 Å, 5 Cs at 2.76–3.66 Å
Volume 271.9 Å³ per formula unit, formation energy -32.02 eV per formula unit
Same arrangement of atoms: Cs3YF6, Cs3EuF6, Rb3FeF6, Rb3TlF6